# Reactions of CaF2 with fluorides of the 3d metals (calculated, ±4 kJ/mol)

element  reaction              reaction energy per formula unit formed (kJ/mol)  change in volume (%)
Mn       MnF2 + CaF2 = CaMnF4  17                                                -4.6
Fe       FeF2 + CaF2 = CaFeF4  22                                                -0.6
Cu       CuF2 + CaF2 = CaCuF4  -11                                               0.3
Zn       ZnF2 + CaF2 = CaZnF4  6                                                 1.8

---

# Reactions of Zr3N4 with nitrides of the alkaline earth metals (±3 kcal/mol)

Mg: reaction Mg3N2 + Zr3N4 ⟶ 3 MgZrN2; energy per formula unit of product -17 kcal/mol; change in volume -7.3 %. Ca: reaction Ca3N2 + Zr3N4 ⟶ 3 CaZrN2; energy per formula unit of product -30 kcal/mol; change in volume -11.6 %. Sr: reaction Sr3N2 + Zr3N4 ⟶ 3 SrZrN2; energy per formula unit of product -23 kcal/mol; change in volume -13.5 %.

---

# Reactions of Be3N2 with nitrides of the alkaline earth metals (±4 kcal/mol)

| element | reaction | reaction energy per formula unit formed (kcal/mol) |
| --- | --- | --- |
| Mg | Mg3N2 + 2 Be3N2 → 3 MgBe2N2 | -11 |
| Ca | Ca3N2 + 2 Be3N2 → 3 CaBe2N2 | -16 |
| Sr | Sr3N2 + 2 Be3N2 → 3 SrBe2N2 | -21 |

---

# Reactions of Rh2O3 with oxides of the alkaline earth metals (±0.12 eV)

Mg: reaction MgO + Rh2O3 -> MgRh2O4; energy per formula unit of product -0.12 eV. Ca: reaction CaO + Rh2O3 -> CaRh2O4; energy per formula unit of product -0.78 eV. Sr: reaction SrO + Rh2O3 -> SrRh2O4; energy per formula unit of product -0.76 eV.

---

# Reactions of Rh2O3 with oxides of the 3d metals

element,reaction,energy per formula unit of product (eV)
Mn,MnO + Rh2O3 → MnRh2O4,-0.51
Co,CoO + Rh2O3 → CoRh2O4,-0.49
Ni,NiO + Rh2O3 → NiRh2O4,0.16
Cu,CuO + Rh2O3 → CuRh2O4,0.01
Zn,ZnO + Rh2O3 → ZnRh2O4,-0.41

---

# Reactions of Sc2S3 with sulfides of the 3d metals (±15 kJ/mol)

element  reaction               reaction energy per formula unit formed (kJ/mol)  change in volume (%)
Mn       MnS + Sc2S3 → Sc2MnS4  -19                                               6.5
Fe       FeS + Sc2S3 → Sc2FeS4  -6                                                6.9
Zn       ZnS + Sc2S3 → ZnSc2S4  -4                                                -0.4